Relaxed crystal structure (computed, from a machine-learned potential, ±5 kJ/mol per atom)

### Ca11Cr2N10
Space group P2_1 (No. 4), 46 atoms in the conventional cell
Cell: a = 3.597 Å, b = 16.191 Å, c = 12.676 Å, β = 91.49 °
Ca ×2 at 0.2573 0.4961 0.2462; neighbours 6 N at 2.50–2.78 Å
Ca ×2 at 0.2617 0.1802 0.7506; neighbours 5 N at 2.37–2.68 Å
Ca ×2 at 0.2317 0.8159 0.7506; neighbours 6 N at 2.41–3.11 Å
Ca ×2 at 0.1890 0.0558 0.5471; neighbours 4 N at 2.29–2.61 Å
Ca ×2 at 0.2760 0.9403 0.9606; neighbours 4 N at 2.34–2.48 Å
Ca ×2 at 0.2420 0.3678 0.4607; neighbours 5 N at 2.37–2.96 Å
Ca ×2 at 0.2444 0.6362 0.0485; neighbours 4 N at 2.42–2.53 Å
Ca ×2 at 0.8473 0.0625 0.1842; neighbours 5 N at 2.44–2.71 Å
Ca ×2 at 0.3524 0.9473 0.3397; neighbours 5 N at 2.40–3.19 Å
Ca ×2 at 0.6402 0.6549 0.6339; neighbours 5 N at 2.41–2.57 Å
Ca ×2 at 0.1440 0.3628 0.8416; neighbours 4 N at 2.33–2.62 Å
Cr ×2 at 0.2697 0.2606 0.0752; neighbours 3 N at 1.76–1.82 Å
Cr ×2 at 0.1792 0.7345 0.4314; neighbours 3 N at 1.74–1.77 Å
N ×2 at 0.2518 0.0625 0.8622; neighbours 6 Ca at 2.34–2.51 Å
N ×2 at 0.2580 0.9322 0.6329; neighbours 6 Ca at 2.29–2.65 Å
N ×2 at 0.0025 0.8137 0.3519; neighbours 1 Cr at 1.74 Å, 5 Ca at 2.51–3.19 Å
N ×2 at 0.3265 0.1835 0.1727; neighbours 1 Cr at 1.77 Å, 5 Ca at 2.49–3.11 Å
N ×2 at 0.6467 0.4579 0.8498; neighbours 6 Ca at 2.37–2.53 Å
N ×2 at 0.1425 0.5421 0.6253; neighbours 6 Ca at 2.40–2.57 Å
N ×2 at 0.2649 0.2430 0.9380; neighbours 1 Cr at 1.76 Å, 4 Ca at 2.33–2.58 Å
N ×2 at 0.1560 0.7460 0.5685; neighbours 1 Cr at 1.75 Å, 5 Ca at 2.41–2.96 Å
N ×2 at 0.2444 0.3650 0.1275; neighbours 1 Cr at 1.82 Å, 5 Ca at 2.41–2.60 Å
N ×2 at 0.2623 0.6393 0.3667; neighbours 1 Cr at 1.77 Å, 5 Ca at 2.39–2.78 Å
Volume 369.0 Å³ per formula unit, formation energy -1699 kJ/mol